Relaxed crystal structure (computed, ±0.03 eV/atom)

### Cu29Se19
Space group R3m (No. 160), 144 atoms in the conventional cell
Cell: a = 3.979 Å, c = 184.944 Å
Cu ×3 at 0.3333 0.6667 0.3074; neighbours 4 Se at 2.41–2.47 Å
Cu ×3 at 0.6667 0.3333 0.3170; neighbours 4 Se at 2.38–2.46 Å
Cu ×3 at 0.0000 0.0000 0.2987; neighbours 4 Se at 2.43–2.52 Å
Cu ×3 at 0.3333 0.6667 0.2814; neighbours 4 Se at 2.37–2.41 Å
Cu ×3 at 0.6667 0.3333 0.2654; neighbours 4 Se at 2.36–2.38 Å
Cu ×3 at 0.0000 0.0000 0.2492; neighbours 4 Se at 2.36 Å
Cu ×3 at 0.3333 0.6667 0.2332; neighbours 4 Se at 2.36–2.38 Å
Cu ×3 at 0.6667 0.3333 0.2171; neighbours 4 Se at 2.36 Å
Cu ×3 at 0.0000 0.0000 0.2009; neighbours 4 Se at 2.37 Å
Cu ×3 at 0.0000 0.0000 0.1753; neighbours 4 Se at 2.40–2.48 Å
Cu ×3 at 0.3333 0.6667 0.1851; neighbours 4 Se at 2.33–2.46 Å
Cu ×3 at 0.6667 0.3333 0.1401; neighbours 4 Se at 2.48–2.54 Å
Cu ×3 at 0.6667 0.3333 0.1664; neighbours 4 Se at 2.41–2.58 Å
Cu ×3 at 0.0000 0.0000 0.1215; neighbours 4 Se at 2.47–2.53 Å
Cu ×3 at 0.0000 0.0000 0.1496; neighbours 4 Se at 2.37–2.44 Å
Cu ×3 at 0.3333 0.6667 0.1027; neighbours 4 Se at 2.48–2.50 Å
Cu ×3 at 0.3333 0.6667 0.1321; neighbours 4 Se at 2.41–2.53 Å
Cu ×3 at 0.6667 0.3333 0.0841; neighbours 4 Se at 2.48 Å
Cu ×3 at 0.6667 0.3333 0.1131; neighbours 4 Se at 2.45–2.50 Å
Cu ×3 at 0.0000 0.0000 0.0944; neighbours 4 Se at 2.47–2.49 Å
Cu ×3 at 0.0000 0.0000 0.0654; neighbours 4 Se at 2.47–2.49 Å
Cu ×3 at 0.3333 0.6667 0.0757; neighbours 4 Se at 2.49 Å
Cu ×3 at 0.3333 0.6667 0.0467; neighbours 4 Se at 2.46–2.50 Å
Cu ×3 at 0.6667 0.3333 0.0571; neighbours 4 Se at 2.48–2.50 Å
Cu ×3 at 0.6667 0.3333 0.0279; neighbours 4 Se at 2.42–2.52 Å
Cu ×3 at 0.0000 0.0000 0.0384; neighbours 4 Se at 2.47–2.53 Å
Cu ×3 at 0.0000 0.0000 0.0095; neighbours 4 Se at 2.40–2.49 Å
Cu ×3 at 0.3333 0.6667 0.0197; neighbours 4 Se at 2.47–2.55 Å
Cu ×3 at 0.3333 0.6667 0.3325; neighbours 4 Se at 2.35–2.89 Å
Se ×3 at 0.6667 0.3333 0.3299; neighbours 5 Cu at 2.35–2.40 Å
Se ×3 at 0.0000 0.0000 0.3123; neighbours 7 Cu at 2.46–2.52 Å
Se ×3 at 0.3333 0.6667 0.2944; neighbours 5 Cu at 2.41–2.43 Å
Se ×3 at 0.6667 0.3333 0.2781; neighbours 4 Cu at 2.36 Å
Se ×3 at 0.0000 0.0000 0.2620; neighbours 4 Cu at 2.36–2.38 Å
Se ×3 at 0.3333 0.6667 0.2460; neighbours 4 Cu at 2.36 Å
Se ×3 at 0.6667 0.3333 0.2298; neighbours 4 Cu at 2.36–2.38 Å
Se ×3 at 0.3333 0.6667 0.1977; neighbours 4 Cu at 2.33–2.37 Å
Se ×3 at 0.0000 0.0000 0.2138; neighbours 4 Cu at 2.38 Å
Se ×3 at 0.0000 0.0000 0.1624; neighbours 5 Cu at 2.37–2.41 Å
Se ×3 at 0.6667 0.3333 0.1804; neighbours 7 Cu at 2.46–2.58 Å
Se ×3 at 0.3333 0.6667 0.1451; neighbours 7 Cu at 2.41–2.48 Å
Se ×3 at 0.6667 0.3333 0.1263; neighbours 8 Cu at 2.45–2.54 Å
Se ×3 at 0.0000 0.0000 0.1078; neighbours 8 Cu at 2.47–2.53 Å
Se ×3 at 0.6667 0.3333 0.0706; neighbours 8 Cu at 2.49–2.50 Å
Se ×3 at 0.3333 0.6667 0.0892; neighbours 8 Cu at 2.48–2.50 Å
Se ×3 at 0.0000 0.0000 0.0520; neighbours 8 Cu at 2.47–2.53 Å
Se ×3 at 0.3333 0.6667 0.0335; neighbours 8 Cu at 2.46–2.55 Å
Se ×3 at 0.6667 0.3333 0.0148; neighbours 8 Cu at 2.42–2.89 Å
Volume 845.2 Å³ per formula unit, formation energy -0.173 eV/atom


Relaxed crystal structures (±1.2 kcal/mol per atom)

MgZn2Fe2Si2O10
Space group P-1 (No. 2), 17 atoms in the conventional cell
Cell: a = 5.318 Å, b = 5.361 Å, c = 7.171 Å, α = 106.37 °, β = 106.96 °, γ = 95.63 °
Mg ×1 at 0.5000 0.0000 0.0000; neighbours 6 O at 2.02–2.10 Å
Zn ×2 at 0.2251 0.5878 0.6676; neighbours 5 O at 1.94–2.20 Å
Fe ×1 at 0.0000 0.0000 0.5000; neighbours 6 O at 1.99–2.06 Å
Fe ×1 at 0.0000 0.0000 0.0000; neighbours 6 O at 1.96–2.13 Å
Si ×2 at 0.6620 0.3747 0.7476; neighbours 4 O at 1.61–1.64 Å
O ×2 at 0.7458 0.2296 0.9187; neighbours 1 Si at 1.61 Å, 1 Fe at 1.99 Å, 1 Mg at 2.02 Å
O ×2 at 0.8690 0.3413 0.6150; neighbours 1 Si at 1.64 Å, 1 Fe at 2.06 Å, 2 Zn at 2.07–2.09 Å
O ×2 at 0.6449 0.7455 0.4099; neighbours 1 Si at 1.63 Å, 1 Zn at 1.97 Å, 1 Fe at 2.03 Å
O ×2 at 0.3444 0.3111 0.1510; neighbours 1 Si at 1.64 Å, 1 Mg at 2.10 Å, 1 Fe at 2.13 Å, 1 Zn at 2.20 Å
O ×2 at 0.8656 0.0686 0.2336; neighbours 1 Zn at 1.94 Å, 2 Fe at 1.96–1.99 Å, 1 Mg at 2.08 Å
Volume 184.0 Å³ per formula unit, formation energy -922 kcal/mol

YbLuAl4
Space group F-43m (No. 216), 24 atoms in the conventional cell
Cell: a = 7.776 Å
Yb ×4 at 0.2500 0.7500 0.2500; neighbours 12 Al at 3.22 Å, 4 Lu at 3.37 Å
Lu ×4 at 0.5000 0.5000 0.5000; neighbours 12 Al at 3.22 Å, 4 Yb at 3.37 Å
Al ×16 at 0.1251 0.6251 0.6251; neighbours 6 Al at 2.75 Å, 3 Lu at 3.22 Å, 3 Yb at 3.22 Å
Volume 117.5 Å³ per formula unit, formation energy -63 kcal/mol